## Crystal structure (calculated, machine-learned potential, ±0.05 eV/atom)

### EuRu4Sb12
Space group Im-3 (No. 204), 34 atoms in the conventional cell
Cell: a = 9.261 Å
Eu ×2; neighbours 12 Sb at 3.49 Å, 8 Ru at 4.01 Å
Sb ×24; neighbours 2 Ru at 2.61 Å, 2 Sb at 2.92 Å, 1 Eu at 3.49 Å
Ru ×8; neighbours 6 Sb at 2.61 Å, 2 Eu at 4.01 Å
Volume 397.1 Å³ per formula unit, formation energy -0.387 eV/atom
Same arrangement of atoms: NdRu4Sb12, TbRu4P12, LaRu4P12, NdPt4Ge12